Crystal structures (calculated, ±0.03 eV/atom)

### LiFeF3
Space group P-1 (No. 2), 90 atoms in the conventional cell
Cell: a = 6.650 Å, b = 7.905 Å, c = 20.021 Å, α = 98.09 °, β = 95.46 °, γ = 90.59 °
Li ×2 at 0.2746 0.3110 0.8739; neighbours 4 F at 1.77–1.91 Å
Li ×2 at 0.1071 0.6915 0.2936; neighbours 4 F at 1.82–1.93 Å
Li ×2 at 0.3161 0.6183 0.6592; neighbours 4 F at 1.82–1.98 Å
Li ×2 at 0.2411 0.6800 0.4476; neighbours 4 F at 1.83–2.00 Å
Li ×2 at 0.1548 0.9984 0.0821; neighbours 4 F at 1.81–1.85 Å
Li ×2 at 0.4696 0.5955 0.8034; neighbours 4 F at 1.81–1.89 Å
Li ×2 at 0.6319 0.7183 0.9749; neighbours 4 F at 1.77–1.93 Å
Li ×2 at 0.3066 0.9664 0.2261; neighbours 4 F at 1.81–1.92 Å
Li ×2 at 0.4998 0.1099 0.4083; neighbours 4 F at 1.82–1.90 Å
Fe ×2 at 0.1310 0.6541 0.9680; neighbours 6 F at 2.00–2.27 Å
Fe ×2 at 0.0516 0.9971 0.5834; neighbours 6 F at 1.95–2.21 Å
Fe ×2 at 0.1934 0.9778 0.7452; neighbours 6 F at 1.94–2.18 Å
Fe ×2 at 0.9956 0.3147 0.1875; neighbours 6 F at 1.92–2.20 Å
Fe ×2 at 0.2635 0.2910 0.5076; neighbours 6 F at 1.95–2.39 Å
Fe ×2 at 0.4110 0.9933 0.9185; neighbours 6 F at 1.99–2.25 Å
Fe ×2 at 0.1663 0.3017 0.3436; neighbours 6 F at 1.93–2.28 Å
Fe ×2 at 0.4133 0.2620 0.6663; neighbours 6 F at 1.90–2.28 Å
Fe ×2 at 0.2354 0.6154 0.1283; neighbours 6 F at 1.95–2.24 Å
F ×2 at 0.0243 0.8317 0.9083; neighbours 1 Li at 1.81 Å, 2 Fe at 2.06–2.09 Å
F ×2 at 0.0820 0.4889 0.8777; neighbours 1 Li at 1.91 Å, 3 Fe at 2.07–2.24 Å
F ×2 at 0.1020 0.1542 0.6782; neighbours 1 Li at 1.93 Å, 3 Fe at 2.11–2.28 Å
F ×2 at 0.2157 0.0816 0.8396; neighbours 1 Li at 1.87 Å, 2 Fe at 1.94–2.15 Å
F ×2 at 0.0235 0.8269 0.4851; neighbours 1 Li at 2.00 Å, 3 Fe at 2.12–2.21 Å
F ×2 at 0.1307 0.8101 0.6493; neighbours 1 Li at 1.98 Å, 3 Fe at 2.15–2.18 Å
F ×2 at 0.4485 0.2546 0.9426; neighbours 2 Li at 1.77–1.82 Å, 1 Fe at 2.06 Å
F ×2 at 0.0337 0.4614 0.2853; neighbours 1 Li at 1.86 Å, 2 Fe at 1.99–2.12 Å
F ×2 at 0.2671 0.7541 0.7855; neighbours 1 Li at 1.89 Å, 2 Fe at 1.97–2.09 Å
F ×2 at 0.1751 0.4475 0.4380; neighbours 1 Li at 1.86 Å, 2 Fe at 2.04–2.07 Å
F ×2 at 0.1040 0.1276 0.2515; neighbours 1 Li at 1.92 Å, 3 Fe at 2.14–2.17 Å
F ×2 at 0.3869 0.7317 0.9258; neighbours 1 Li at 1.83 Å, 2 Fe at 2.09 Å
F ×2 at 0.2574 0.4146 0.5986; neighbours 1 Li at 1.89 Å, 2 Fe at 1.95–2.14 Å
F ×2 at 0.2169 0.1040 0.4161; neighbours 1 Li at 1.90 Å, 3 Fe at 1.95–2.28 Å
F ×2 at 0.3326 0.0739 0.5776; neighbours 1 Li at 1.88 Å, 3 Fe at 1.98–2.39 Å
F ×2 at 0.4811 0.3914 0.8372; neighbours 2 Li at 1.77–1.83 Å, 1 Fe at 1.95 Å
F ×2 at 0.4635 0.0553 0.7141; neighbours 1 Li at 1.87 Å, 2 Fe at 2.02–2.07 Å
F ×2 at 0.4369 0.4846 0.7174; neighbours 2 Li at 1.81 Å, 1 Fe at 1.90 Å
F ×2 at 0.1010 0.7687 0.0620; neighbours 1 Li at 1.83 Å, 2 Fe at 2.00–2.07 Å
F ×2 at 0.1680 0.7617 0.2150; neighbours 2 Li at 1.82 Å, 1 Fe at 2.04 Å
F ×2 at 0.3027 0.7348 0.3654; neighbours 2 Li at 1.84 Å, 1 Fe at 2.05 Å
F ×2 at 0.1844 0.4559 0.0293; neighbours 1 Li at 1.85 Å, 3 Fe at 2.13–2.27 Å
F ×2 at 0.2611 0.3787 0.1676; neighbours 1 Li at 1.83 Å, 2 Fe at 1.92–2.13 Å
F ×2 at 0.6226 0.9865 0.8544; neighbours 2 Li at 1.81–1.85 Å, 1 Fe at 1.99 Å
F ×2 at 0.4560 0.7378 0.5112; neighbours 2 Li at 1.83–1.87 Å, 1 Fe at 1.95 Å
F ×2 at 0.3076 0.0391 0.0129; neighbours 2 Li at 1.85–1.93 Å, 2 Fe at 2.06–2.25 Å
F ×2 at 0.5471 0.7353 0.6505; neighbours 2 Li at 1.82 Å, 1 Fe at 1.93 Å
Volume 57.6 Å³ per formula unit, formation energy -2.682 eV/atom

### LiFeF3
Space group P-1 (No. 2), 30 atoms in the conventional cell
Cell: a = 6.376 Å, b = 6.415 Å, c = 8.464 Å, α = 93.44 °, β = 105.10 °, γ = 96.13 °
Li ×2 at 0.5526 0.5331 0.2492; neighbours 4 F at 1.80–1.94 Å
Li ×2 at 0.7879 0.6839 0.9860; neighbours 4 F at 1.80–1.89 Å
Li ×2 at 0.9615 0.1000 0.7035; neighbours 4 F at 1.81–1.93 Å
Fe ×2 at 0.8688 0.6156 0.6007; neighbours 6 F at 1.90–2.40 Å
Fe ×2 at 0.5850 0.0872 0.3505; neighbours 6 F at 1.95–2.23 Å
Fe ×2 at 0.2976 0.8166 0.9964; neighbours 6 F at 1.94–2.24 Å
F ×2 at 0.2442 0.4385 0.2175; neighbours 2 Li at 1.80–1.94 Å, 1 Fe at 1.90 Å
F ×2 at 0.5189 0.8066 0.2311; neighbours 1 Li at 1.80 Å, 2 Fe at 1.96–2.12 Å
F ×2 at 0.7072 0.9365 0.5683; neighbours 1 Li at 1.89 Å, 3 Fe at 2.14–2.40 Å
F ×2 at 0.6346 0.3849 0.4313; neighbours 1 Li at 1.85 Å, 2 Fe at 1.95–2.15 Å
F ×2 at 0.4251 0.1351 0.0897; neighbours 1 Li at 1.89 Å, 3 Fe at 2.08–2.23 Å
F ×2 at 0.7077 0.4747 0.0986; neighbours 2 Li at 1.80–1.85 Å, 1 Fe at 1.98 Å
F ×2 at 0.9488 0.1732 0.9106; neighbours 2 Li at 1.80 Å, 1 Fe at 1.94 Å
F ×2 at 0.1268 0.8631 0.7368; neighbours 1 Li at 1.93 Å, 3 Fe at 2.15–2.24 Å
F ×2 at 0.9671 0.6693 0.4046; neighbours 1 Li at 1.86 Å, 2 Fe at 1.96–2.20 Å
Volume 55.1 Å³ per formula unit, formation energy -2.699 eV/atom

### LiFeF4
Space group C2/m (No. 12), 48 atoms in the conventional cell
Cell: a = 10.149 Å, b = 8.807 Å, c = 7.144 Å, β = 110.32 °
Li ×4 at 0.2377 0.5000 0.1077; neighbours 4 F at 1.81–2.00 Å
Li ×4 at 0.0000 0.7575 0.5000; neighbours 4 F at 1.83–1.96 Å
Fe ×4 at 0.2900 0.5000 0.6227; neighbours 6 F at 1.83–2.20 Å
Fe ×4 at 0.0000 0.8057 0.0000; neighbours 6 F at 1.80–2.14 Å
F ×4 at 0.3151 0.5000 0.3796; neighbours 1 Li at 1.83 Å, 1 Fe at 1.84 Å
F ×4 at 0.3663 0.5000 0.9506; neighbours 1 Li at 2.00 Å, 3 Fe at 2.14–2.20 Å
F ×8 at 0.1393 0.3270 0.0203; neighbours 1 Fe at 1.80 Å, 1 Li at 1.81 Å
F ×8 at 0.1654 0.3467 0.6067; neighbours 1 Fe at 1.83 Å, 1 Li at 1.83 Å
F ×8 at 0.0478 0.8488 0.2809; neighbours 2 Fe at 1.93–2.04 Å, 1 Li at 1.96 Å
Volume 74.9 Å³ per formula unit, formation energy -2.726 eV/atom

### LiFeF3
Space group Cmcm (No. 63), 20 atoms in the conventional cell
Cell: a = 2.905 Å, b = 9.443 Å, c = 6.834 Å
Li ×4 at 0.0000 0.5000 0.5000; neighbours 6 F at 1.91–2.05 Å
Fe ×4 at 0.5000 0.2546 0.7500; neighbours 8 F at 2.06–2.35 Å
F ×4 at 0.5000 0.0902 0.2500; neighbours 2 Li at 1.91 Å, 2 Fe at 2.06 Å
F ×8 at 0.5000 0.3542 0.0659; neighbours 2 Li at 2.05 Å, 3 Fe at 2.18–2.35 Å
Volume 46.9 Å³ per formula unit, formation energy -2.680 eV/atom

### LiFeF3
Space group Cc (No. 9), 40 atoms in the conventional cell
Cell: a = 10.800 Å, b = 8.853 Å, c = 5.638 Å, β = 113.29 °
Li ×4 at 0.7922 0.5785 0.3189; neighbours 4 F at 1.79–1.90 Å
Li ×4 at 0.2079 0.5792 0.1845; neighbours 4 F at 1.79–1.91 Å
Fe ×4 at 0.0009 0.9044 0.2494; neighbours 6 F at 1.96–2.18 Å
Fe ×4 at 0.0003 0.2841 0.2475; neighbours 6 F at 1.98–2.23 Å
F ×4 at 0.6014 0.5878 0.1646; neighbours 1 Li at 1.90 Å, 3 Fe at 2.11–2.20 Å
F ×4 at 0.8987 0.7503 0.3583; neighbours 1 Li at 1.87 Å, 2 Fe at 2.00–2.05 Å
F ×4 at 0.8496 0.4301 0.1725; neighbours 2 Li at 1.79–1.84 Å, 1 Fe at 1.99 Å
F ×4 at 0.1492 0.4325 0.3321; neighbours 2 Li at 1.79–1.83 Å, 1 Fe at 1.98 Å
F ×4 at 0.0999 0.7517 0.1419; neighbours 1 Li at 1.88 Å, 2 Fe at 1.96–2.08 Å
F ×4 at 0.4000 0.5827 0.3303; neighbours 1 Li at 1.91 Å, 3 Fe at 2.07–2.23 Å
Volume 61.9 Å³ per formula unit, formation energy -2.689 eV/atom

### LiFeF4
Space group C2/c (No. 15), 24 atoms in the conventional cell
Cell: a = 11.642 Å, b = 5.069 Å, c = 5.372 Å, β = 91.66 °
Li ×4 at 0.5000 0.5048 0.7500; neighbours 4 F at 1.87 Å
Fe ×4 at 0.2500 0.2500 0.0000; neighbours 6 F at 1.90–1.93 Å
F ×8 at 0.0945 0.8643 0.5087; neighbours 2 Li at 1.87 Å, 1 Fe at 1.90 Å
F ×8 at 0.2879 0.9481 0.7982; neighbours 2 Fe at 1.93 Å
Volume 79.2 Å³ per formula unit, formation energy -2.790 eV/atom

* * *

LiFeF3
Space group Pnma (No. 62), 20 atoms in the conventional cell
Cell: a = 5.057 Å, b = 3.059 Å, c = 15.497 Å
Li ×4 at 0.4323 0.2500 0.8034; neighbours 4 F at 1.81–1.97 Å
Fe ×4 at 0.5055 0.2500 0.5904; neighbours 6 F at 1.95–2.13 Å
F ×4 at 0.7106 0.7500 0.3057; neighbours 2 Li at 1.81–1.84 Å, 1 Fe at 1.95 Å
F ×4 at 0.6932 0.2500 0.4743; neighbours 3 Fe at 2.03–2.09 Å
F ×4 at 0.7472 0.2500 0.1423; neighbours 2 Li at 1.97 Å, 2 Fe at 2.13 Å
Volume 59.9 Å³ per formula unit, formation energy -2.665 eV/atom

LiFeF3
Space group P-1 (No. 2), 40 atoms in the conventional cell
Cell: a = 5.897 Å, b = 8.474 Å, c = 8.776 Å, α = 90.33 °, β = 90.36 °, γ = 90.88 °
Li ×2 at 0.8356 0.7463 0.6954; neighbours 4 F at 1.96–2.12 Å
Li ×2 at 0.2750 0.7529 0.7518; neighbours 4 F at 1.76–1.83 Å
Li ×1 at 0.5000 0.0000 0.5000; neighbours 6 F at 1.88–2.05 Å
Li ×1 at 0.0000 0.0000 0.0000; neighbours 6 F at 1.88–2.05 Å
Li ×1 at 0.0000 0.5000 0.5000; neighbours 6 F at 1.94–2.00 Å
Li ×1 at 0.5000 0.5000 0.0000; neighbours 6 F at 1.88–2.08 Å
Fe ×2 at 0.4358 0.6555 0.4073; neighbours 6 F at 1.94–2.34 Å
Fe ×2 at 0.9429 0.9127 0.3391; neighbours 6 F at 1.96–2.24 Å
Fe ×2 at 0.5642 0.1550 0.9097; neighbours 6 F at 1.92–2.38 Å
Fe ×2 at 0.0647 0.4196 0.8458; neighbours 6 F at 1.98–2.36 Å
F ×2 at 0.4000 0.8039 0.5744; neighbours 2 Li at 1.78–1.88 Å, 1 Fe at 1.94 Å
F ×2 at 0.0630 0.8015 0.1253; neighbours 3 Fe at 2.03–2.25 Å, 1 Li at 2.05 Å
F ×2 at 0.8172 0.9316 0.5569; neighbours 2 Li at 1.99–2.03 Å, 2 Fe at 2.06–2.12 Å
F ×2 at 0.5694 0.8900 0.2972; neighbours 3 Fe at 2.01–2.34 Å, 1 Li at 2.05 Å
F ×2 at 0.0662 0.9009 0.7928; neighbours 3 Li at 1.81–2.05 Å, 1 Fe at 1.96 Å
F ×2 at 0.6946 0.9436 0.9657; neighbours 1 Li at 1.88 Å, 2 Fe at 2.02–2.05 Å
F ×2 at 0.6050 0.3054 0.0730; neighbours 2 Li at 1.76–1.88 Å, 1 Fe at 1.92 Å
F ×2 at 0.9315 0.3025 0.6165; neighbours 1 Li at 2.00 Å, 3 Fe at 2.02–2.36 Å
F ×2 at 0.1869 0.4444 0.0619; neighbours 1 Li at 1.98 Å, 2 Fe at 2.03–2.06 Å
F ×2 at 0.4229 0.3879 0.7941; neighbours 3 Fe at 1.99–2.38 Å, 1 Li at 2.08 Å
F ×2 at 0.9196 0.4072 0.3041; neighbours 3 Li at 1.83–1.96 Å, 1 Fe at 1.98 Å
F ×2 at 0.3088 0.4306 0.4491; neighbours 2 Li at 1.97–2.12 Å, 2 Fe at 2.07–2.10 Å
Volume 54.8 Å³ per formula unit, formation energy -2.659 eV/atom